Relaxed crystal structures (computed, from a machine-learned potential, ±1.2 kcal/mol per atom)

### RuGa3
Space group P4_2/mnm (No. 136), 16 atoms in the conventional cell
Cell: a = 6.453 Å, c = 6.676 Å
Ga ×8 at 0.3454 0.3454 0.7359; neighbours 3 Ru at 2.45–2.56 Å, 5 Ga at 2.82–3.01 Å
Ga ×4 at 0.0000 0.5000 0.0000; neighbours 2 Ru at 2.43 Å, 8 Ga at 2.91–3.01 Å
Ru ×4 at 0.6590 0.3410 0.5000; neighbours 8 Ga at 2.43–2.56 Å, 1 Ru at 2.90 Å
Volume 69.5 Å³ per formula unit, formation energy -39 kcal/mol
Same arrangement of atoms: RhGa3, IrGa3, FeGa3

### Sr2Cu2Y2O7
Space group Ima2 (No. 46), 52 atoms in the conventional cell
Cell: a = 24.365 Å, b = 5.353 Å, c = 5.333 Å
Sr ×8 at 0.8596 0.5063 0.9728; neighbours 9 O at 2.60–2.88 Å
Y ×4 at 0.0000 0.0000 0.4675; neighbours 8 O at 2.36–2.40 Å
Y ×4 at 0.7500 0.0358 0.0133; neighbours 6 O at 2.14–3.19 Å
Cu ×8 at 0.9311 0.5002 0.4678; neighbours 5 O at 1.90–2.32 Å
O ×4 at 0.7500 0.4445 0.9342; neighbours 4 Y at 2.23–3.19 Å, 2 Sr at 2.70 Å
O ×8 at 0.9417 0.7488 0.7187; neighbours 2 Cu at 1.90 Å, 2 Y at 2.36 Å, 2 Sr at 2.73–2.74 Å
O ×8 at 0.9398 0.2508 0.2167; neighbours 2 Cu at 1.90 Å, 2 Y at 2.39 Å, 2 Sr at 2.72–2.75 Å
O ×8 at 0.8361 0.9792 0.9565; neighbours 1 Y at 2.14 Å, 1 Cu at 2.32 Å, 4 Sr at 2.60–2.88 Å
Volume 173.9 Å³ per formula unit, formation energy -807 kcal/mol

### Li4Fe3Ti2Sb3O16
Space group P1 (No. 1), 56 atoms in the conventional cell
Cell: a = 6.138 Å, b = 9.589 Å, c = 10.500 Å, α = 89.84 °, β = 89.39 °, γ = 89.06 °
Li ×1 at 0.5052 0.8976 0.1649; neighbours 4 O at 1.97–2.06 Å
Li ×1 at 0.9835 0.8938 0.6600; neighbours 4 O at 1.96–2.01 Å
Li ×1 at 0.0179 0.9868 0.0183; neighbours 4 O at 1.78–2.09 Å
Li ×1 at 0.5161 0.9809 0.5040; neighbours 4 O at 1.80–2.12 Å
Li ×1 at 0.0040 0.5049 0.0033; neighbours 4 O at 1.78–2.06 Å
Li ×1 at 0.5085 0.4994 0.5030; neighbours 4 O at 1.76–2.04 Å
Li ×1 at 0.5162 0.4019 0.8368; neighbours 4 O at 1.97–2.13 Å
Li ×1 at 0.0115 0.4032 0.3307; neighbours 4 O at 1.92–2.15 Å
Ti ×1 at 0.4865 0.5024 0.1556; neighbours 6 O at 1.78–2.20 Å
Ti ×1 at 0.9831 0.5001 0.6571; neighbours 6 O at 1.74–2.38 Å
Ti ×1 at 0.4498 0.9687 0.8192; neighbours 6 O at 1.74–2.69 Å
Ti ×1 at 0.9741 0.9778 0.3400; neighbours 6 O at 1.79–2.27 Å
Fe ×1 at 0.7495 0.2089 0.5898; neighbours 6 O at 2.04–2.18 Å
Fe ×1 at 0.2466 0.7122 0.9125; neighbours 6 O at 1.99–2.24 Å
Fe ×1 at 0.7558 0.7114 0.4093; neighbours 6 O at 2.00–2.24 Å
Fe ×1 at 0.2617 0.2168 0.0839; neighbours 6 O at 2.03–2.19 Å
Fe ×1 at 0.4880 0.7097 0.6659; neighbours 6 O at 1.98–2.24 Å
Fe ×1 at 0.9875 0.7204 0.1677; neighbours 6 O at 2.05–2.25 Å
Sb ×1 at 0.7375 0.7182 0.9082; neighbours 6 O at 1.94–2.04 Å
Sb ×1 at 0.2440 0.7097 0.4084; neighbours 6 O at 1.95–2.07 Å
Sb ×1 at 0.4990 0.2185 0.3314; neighbours 5 O at 2.00–2.31 Å
Sb ×1 at 0.0031 0.2152 0.8353; neighbours 6 O at 1.96–2.00 Å
Sb ×1 at 0.7544 0.2207 0.0872; neighbours 6 O at 1.95–2.03 Å
Sb ×1 at 0.2434 0.2115 0.5885; neighbours 6 O at 1.93–2.05 Å
O ×1 at 0.7433 0.3601 0.2256; neighbours 2 Sb at 1.98–2.31 Å, 1 Li at 2.04 Å, 1 Ti at 2.20 Å
O ×1 at 0.2263 0.3324 0.7487; neighbours 2 Sb at 2.00–2.05 Å, 1 Li at 2.13 Å, 1 Ti at 2.38 Å
O ×1 at 0.5192 0.1021 0.1478; neighbours 2 Sb at 1.95–2.23 Å, 1 Li at 1.97 Å, 1 Fe at 2.03 Å
O ×1 at 0.0162 0.1013 0.6790; neighbours 2 Sb at 1.97–1.99 Å, 1 Li at 2.01 Å, 1 Fe at 2.14 Å
O ×1 at 0.9991 0.3190 0.9971; neighbours 1 Li at 1.78 Å, 2 Sb at 1.97–2.01 Å, 1 Fe at 2.09 Å
O ×1 at 0.4826 0.3179 0.5214; neighbours 1 Li at 1.76 Å, 2 Sb at 1.93–2.21 Å, 1 Fe at 2.06 Å
O ×1 at 0.9845 0.8056 0.9884; neighbours 1 Li at 1.78 Å, 1 Sb at 1.94 Å, 2 Fe at 1.99–2.05 Å
O ×1 at 0.4907 0.7950 0.4943; neighbours 1 Li at 1.80 Å, 1 Sb at 1.96 Å, 2 Fe at 1.98–2.00 Å
O ×1 at 0.7800 0.1062 0.9255; neighbours 2 Sb at 1.97–2.03 Å, 1 Li at 2.09 Å, 1 Ti at 2.69 Å
O ×1 at 0.2463 0.0969 0.4330; neighbours 2 Sb at 1.97–2.22 Å, 1 Li at 2.12 Å, 1 Ti at 2.27 Å
O ×1 at 0.2577 0.5859 0.0844; neighbours 1 Ti at 1.78 Å, 1 Li at 1.96 Å, 2 Fe at 2.17–2.25 Å
O ×1 at 0.7594 0.5781 0.5843; neighbours 1 Ti at 1.74 Å, 1 Li at 1.93 Å, 2 Fe at 2.24 Å
O ×1 at 0.5027 0.6087 0.8323; neighbours 1 Sb at 1.97 Å, 1 Li at 1.98 Å, 2 Fe at 2.00–2.02 Å
O ×1 at 0.0100 0.6038 0.3328; neighbours 1 Li at 1.92 Å, 1 Sb at 1.95 Å, 2 Fe at 2.02–2.06 Å
O ×1 at 0.2599 0.8565 0.7542; neighbours 1 Ti at 1.74 Å, 1 Li at 2.00 Å, 2 Fe at 2.16 Å
O ×1 at 0.7861 0.8608 0.2586; neighbours 1 Ti at 1.84 Å, 1 Li at 2.02 Å, 2 Fe at 2.05–2.14 Å
O ×1 at 0.4821 0.5893 0.3275; neighbours 1 Ti at 1.99 Å, 1 Sb at 2.03 Å, 1 Li at 2.04 Å, 1 Fe at 2.24 Å
O ×1 at 0.9722 0.5946 0.8263; neighbours 1 Ti at 2.00 Å, 1 Sb at 2.04 Å, 1 Li at 2.06 Å, 1 Fe at 2.24 Å
O ×1 at 0.7317 0.6041 0.0692; neighbours 1 Sb at 2.01 Å, 1 Ti at 2.01 Å, 1 Li at 2.03 Å, 1 Fe at 2.21 Å
O ×1 at 0.2325 0.5895 0.5720; neighbours 1 Ti at 1.97 Å, 1 Li at 2.02 Å, 1 Sb at 2.07 Å, 1 Fe at 2.20 Å
O ×1 at 0.2932 0.3473 0.2399; neighbours 1 Sb at 2.00 Å, 1 Li at 2.03 Å, 1 Fe at 2.08 Å, 1 Ti at 2.11 Å
O ×1 at 0.7950 0.3388 0.7488; neighbours 1 Sb at 1.96 Å, 1 Li at 2.02 Å, 1 Fe at 2.11 Å, 1 Ti at 2.16 Å
O ×1 at 0.5245 0.3470 0.0180; neighbours 1 Li at 1.97 Å, 1 Sb at 1.99 Å, 1 Ti at 2.09 Å, 1 Fe at 2.16 Å
O ×1 at 0.0151 0.3394 0.5269; neighbours 1 Sb at 1.96 Å, 1 Ti at 2.07 Å, 1 Li at 2.15 Å, 1 Fe at 2.17 Å
O ×1 at 0.5055 0.8506 0.9739; neighbours 1 Ti at 2.01 Å, 1 Sb at 2.01 Å, 1 Li at 2.06 Å, 1 Fe at 2.19 Å
O ×1 at 0.0200 0.8361 0.4822; neighbours 1 Li at 1.96 Å, 1 Sb at 1.97 Å, 1 Ti at 2.04 Å, 1 Fe at 2.18 Å
O ×1 at 0.7125 0.8503 0.7608; neighbours 1 Sb at 2.00 Å, 1 Li at 2.01 Å, 1 Ti at 2.05 Å, 1 Fe at 2.19 Å
O ×1 at 0.2315 0.8464 0.2668; neighbours 1 Sb at 1.98 Å, 1 Li at 2.05 Å, 1 Ti at 2.14 Å, 1 Fe at 2.21 Å
O ×1 at 0.2373 0.0962 0.9135; neighbours 1 Sb at 2.00 Å, 1 Ti at 2.03 Å, 1 Li at 2.03 Å, 1 Fe at 2.14 Å
O ×1 at 0.7913 0.0665 0.4476; neighbours 1 Ti at 1.79 Å, 1 Li at 1.98 Å, 1 Fe at 2.04 Å
O ×1 at 0.4774 0.0919 0.6678; neighbours 1 Ti at 1.98 Å, 1 Sb at 2.01 Å, 1 Li at 2.03 Å, 1 Fe at 2.18 Å
O ×1 at 0.9871 0.1069 0.1709; neighbours 1 Li at 1.98 Å, 1 Sb at 1.99 Å, 1 Ti at 2.16 Å, 1 Fe at 2.19 Å
Volume 308.9 Å³ per formula unit, formation energy -1343 kcal/mol